# Crystal structure (calculated, ±0.03 eV per atom)

### MoWTe2S2
Space group P3m1 (No. 156), 12 atoms in the conventional cell
Cell: a = 3.322 Å, c = 35.227 Å
Te ×1 at 0.0000 0.0000 0.0429; neighbours 3 Mo at 2.68 Å
Te ×1 at 0.0000 0.0000 0.4150; neighbours 3 W at 2.69 Å
Te ×1 at 0.0000 0.0000 0.1493; neighbours 3 Mo at 2.68 Å
Te ×1 at 0.0000 0.0000 0.5219; neighbours 3 W at 2.69 Å
Mo ×1 at 0.6667 0.3333 0.0960; neighbours 6 Te at 2.68 Å, 6 Mo at 3.32 Å
Mo ×1 at 0.0000 0.0000 0.2824; neighbours 6 S at 2.44 Å
W ×1 at 0.6667 0.3333 0.4684; neighbours 6 Te at 2.69 Å, 6 W at 3.32 Å
W ×1 at 0.0000 0.0000 0.6560; neighbours 6 S at 2.44 Å
S ×1 at 0.6667 0.3333 0.3253; neighbours 3 Mo at 2.44 Å
S ×1 at 0.6667 0.3333 0.6989; neighbours 3 W at 2.44 Å
S ×1 at 0.6667 0.3333 0.2396; neighbours 3 Mo at 2.44 Å
S ×1 at 0.6667 0.3333 0.6129; neighbours 3 W at 2.44 Å
Volume 168.4 Å³ per formula unit, formation energy -2.88 eV per formula unit